# Relaxed crystal structures (calculated, machine-learned potential, ±0.6 kJ/mol per atom)

K
Space group I4/mmm (No. 139), 2 atoms in the conventional cell
Cell: a = 4.644 Å, c = 6.481 Å
K ×2 at 0.0000 0.0000 0.5000; neighbours 12 K at 4.61–4.64 Å
Volume 69.9 Å³ per formula unit, formation energy 0 kJ/mol
Same arrangement of atoms: Na, Rb

K
Space group I4/mmm (No. 139), 2 atoms in the conventional cell
Cell: a = 4.648 Å, c = 6.511 Å
K ×2 at 0.0000 0.0000 0.5000; neighbours 12 K at 4.63–4.65 Å
Volume 70.3 Å³ per formula unit, formation energy 0 kJ/mol
Same arrangement of atoms: Rb, Na

K
Space group P4_132 (No. 213), 20 atoms in the conventional cell
Cell: a = 11.266 Å
K ×12 at 0.3750 0.2022 0.5478; neighbours 12 K at 4.55–4.78 Å
K ×8 at 0.5608 0.5608 0.5608; neighbours 12 K at 4.24–4.78 Å
Volume 71.5 Å³ per formula unit, formation energy 2 kJ/mol
Same arrangement of atoms: Rb, Na

---

# Relaxed crystal structures (±0.15 kcal/mol per atom)

K
Space group Im-3m (No. 229), 2 atoms in the conventional cell
Cell: a = 5.186 Å
K ×2; neighbours 8 K at 4.49 Å
Volume 69.7 Å³ per formula unit, formation energy 0 kcal/mol
Same arrangement of atoms: Ca, Tl, Mg, Bi

K
Space group I4/mmm (No. 139), 2 atoms in the conventional cell
Cell: a = 4.643 Å, c = 6.511 Å
K ×2; neighbours 12 K at 4.62–4.64 Å
Volume 70.2 Å³ per formula unit, formation energy 0 kcal/mol
Same arrangement of atoms: Na, Rb